Relaxed crystal structures (calculated, ±0.05 eV per atom)

### Mg14HfNbO16
Space group Pmmm (No. 47), 32 atoms in the conventional cell
Cell: a = 4.252 Å, b = 8.529 Å, c = 8.556 Å
Hf ×1 at 0.5000 0.5000 0.5000; neighbours 6 O at 2.05–2.22 Å
Mg ×1 at 0.5000 0.0000 0.0000; neighbours 6 O at 1.97–2.15 Å
Mg ×1 at 0.5000 0.5000 0.0000; neighbours 6 O at 2.06–2.13 Å
Mg ×2 at 0.0000 0.7583 0.5000; neighbours 6 O at 2.06–2.20 Å
Mg ×2 at 0.0000 0.7509 0.0000; neighbours 6 O at 2.12–2.15 Å
Mg ×2 at 0.0000 0.0000 0.2458; neighbours 6 O at 2.10–2.17 Å
Mg ×2 at 0.0000 0.5000 0.2424; neighbours 6 O at 2.07–2.20 Å
Mg ×4 at 0.5000 0.7566 0.2448; neighbours 6 O at 2.08–2.19 Å
Nb ×1 at 0.5000 0.0000 0.5000; neighbours 6 O at 2.13–2.31 Å
O ×2 at 0.5000 0.0000 0.2303; neighbours 5 Mg at 1.97–2.13 Å, 1 Nb at 2.31 Å
O ×2 at 0.5000 0.5000 0.2402; neighbours 5 Mg at 2.06–2.19 Å, 1 Hf at 2.22 Å
O ×4 at 0.0000 0.7493 0.2507; neighbours 6 Mg at 2.13–2.15 Å
O ×1 at 0.0000 0.0000 0.5000; neighbours 4 Mg at 2.06–2.17 Å, 2 Nb at 2.13 Å
O ×1 at 0.0000 0.5000 0.5000; neighbours 2 Hf at 2.13 Å, 4 Mg at 2.20 Å
O ×1 at 0.0000 0.0000 0.0000; neighbours 6 Mg at 2.10–2.13 Å
O ×1 at 0.0000 0.5000 0.0000; neighbours 6 Mg at 2.07–2.14 Å
O ×2 at 0.5000 0.7400 0.5000; neighbours 1 Hf at 2.05 Å, 4 Mg at 2.13–2.19 Å, 1 Nb at 2.22 Å
O ×2 at 0.5000 0.7476 0.0000; neighbours 6 Mg at 2.10–2.15 Å
Volume 310.3 Å³ per formula unit, formation energy -90.16 eV per formula unit

---

### Hf2TcRu
Space group Fm-3m (No. 225), 16 atoms in the conventional cell
Cell: a = 6.451 Å
Hf ×8 at 0.7500 0.2500 0.2500; neighbours 4 Ru at 2.79 Å, 4 Tc at 2.79 Å, 6 Hf at 3.23 Å
Tc ×4 at 0.0000 0.0000 0.5000; neighbours 8 Hf at 2.79 Å, 6 Ru at 3.23 Å
Ru ×4 at 0.0000 0.0000 0.0000; neighbours 8 Hf at 2.79 Å, 6 Tc at 3.23 Å
Volume 67.1 Å³ per formula unit, formation energy -2.73 eV per formula unit